Crystal structures (calculated, from a machine-learned potential, ±0.03 eV/atom)

### LiZnCo4O8
Space group Cm (No. 8), 28 atoms in the conventional cell
Cell: a = 14.591 Å, b = 2.834 Å, c = 8.164 Å, β = 123.85 °
Li ×2 at 0.2872 0.0000 0.7577
Zn ×2 at 0.9989 0.5000 0.0125
Co ×2 at 0.1022 0.5000 0.4090
Co ×2 at 0.1066 0.0000 0.7909
Co ×2 at 0.8547 0.0000 0.1289
Co ×2 at 0.7751 0.5000 0.3999
O ×2 at 0.8103 0.0000 0.3056
O ×2 at 0.9497 0.5000 0.2617
O ×2 at 0.0349 0.5000 0.8142
O ×2 at 0.1141 0.0000 0.5711
O ×2 at 0.1062 0.0000 0.2492
O ×2 at 0.3874 0.5000 0.9363
O ×2 at 0.2572 0.5000 0.5367
O ×2 at 0.2552 0.0000 0.9885
Volume 140.2 Å³ per formula unit, formation energy -1.281 eV/atom

### LiZnCo4O8
Space group Cm (No. 8), 28 atoms in the conventional cell
Cell: a = 13.548 Å, b = 2.856 Å, c = 8.665 Å, β = 126.18 °
Li ×2 at 0.0222 0.5000 0.1164
Zn ×2 at 0.3167 0.0000 0.8010
Co ×2 at 0.1218 0.5000 0.4486
Co ×2 at 0.0842 0.0000 0.7674
Co ×2 at 0.8467 0.0000 0.1530
Co ×2 at 0.8106 0.5000 0.4636
O ×2 at 0.8160 0.0000 0.3348
O ×2 at 0.9529 0.5000 0.2810
O ×2 at 0.9798 0.5000 0.6938
O ×2 at 0.1335 0.0000 0.6030
O ×2 at 0.1366 0.0000 0.3143
O ×2 at 0.3967 0.5000 0.9858
O ×2 at 0.2916 0.5000 0.5933
O ×2 at 0.7319 0.5000 0.0079
Volume 135.3 Å³ per formula unit, formation energy -1.299 eV/atom